Relaxed crystal structures (calculated, from a machine-learned potential, ±5 kJ/mol per atom)

### Na3InP2
Space group P2_1/c (No. 14), 48 atoms in the conventional cell
Cell: a = 9.350 Å, b = 7.290 Å, c = 15.223 Å, β = 92.56 °
Na ×4; neighbours 4 P at 2.79–2.87 Å, 6 Na at 3.22–3.54 Å, 2 In at 3.27–3.39 Å
Na ×4; neighbours 4 P at 2.90–3.18 Å, 3 In at 3.17–3.41 Å, 7 Na at 3.23–3.89 Å
Na ×4; neighbours 5 P at 3.05–3.37 Å, 7 Na at 3.22–3.96 Å, 3 In at 3.25–3.52 Å
Na ×4; neighbours 4 P at 2.79–2.87 Å, 7 Na at 3.09–3.39 Å, 1 In at 3.36 Å
Na ×4; neighbours 5 P at 2.92–3.34 Å, 7 Na at 3.24–3.96 Å, 3 In at 3.35–3.48 Å
Na ×4; neighbours 5 P at 2.84–3.23 Å, 7 Na at 3.09–3.89 Å, 3 In at 3.31–3.45 Å
In ×4; neighbours 4 P at 2.58–2.63 Å, 7 Na at 3.24–3.52 Å, 1 In at 3.33 Å
In ×4; neighbours 4 P at 2.59–2.67 Å, 8 Na at 3.17–3.42 Å
P ×4; neighbours 2 In at 2.58–2.63 Å, 6 Na at 2.79–3.22 Å
P ×4; neighbours 2 In at 2.60–2.67 Å, 7 Na at 2.79–3.19 Å
P ×4; neighbours 2 In at 2.63–2.64 Å, 7 Na at 2.86–3.23 Å
P ×4; neighbours 2 In at 2.59–2.61 Å, 7 Na at 2.84–3.37 Å
Volume 129.6 Å³ per formula unit, formation energy -282 kJ/mol

### NaPd2In
Space group Fm-3m (No. 225), 16 atoms in the conventional cell
Cell: a = 6.420 Å
Na ×4; neighbours 8 Pd at 2.78 Å, 6 In at 3.21 Å
In ×4; neighbours 8 Pd at 2.78 Å, 6 Na at 3.21 Å
Pd ×8; neighbours 4 Na at 2.78 Å, 4 In at 2.78 Å, 6 Pd at 3.21 Å
Volume 66.1 Å³ per formula unit, formation energy -152 kJ/mol
Same arrangement of atoms: ZrCo2Sn, TiCu2Al, Ti2MoW, MgNbCo2

### Na2In2SiS6
Space group Cc (No. 9), 44 atoms in the conventional cell
Cell: a = 11.964 Å, b = 7.772 Å, c = 12.144 Å, β = 108.61 °
Na ×4; neighbours 4 S at 2.71–2.91 Å
Na ×4; neighbours 5 S at 2.73–3.00 Å
In ×4; neighbours 4 S at 2.43–2.49 Å
In ×4; neighbours 4 S at 2.45–2.49 Å
Si ×4; neighbours 4 S at 2.12–2.14 Å
S ×4; neighbours 2 In at 2.43–2.45 Å, 2 Na at 2.73 Å
S ×4; neighbours 2 In at 2.44 Å, 2 Na at 2.71–2.73 Å
S ×4; neighbours 1 Si at 2.12 Å, 1 In at 2.49 Å, 1 Na at 2.81 Å
S ×4; neighbours 1 Si at 2.12 Å, 1 In at 2.49 Å, 1 Na at 2.91 Å
S ×4; neighbours 1 Si at 2.14 Å, 1 In at 2.48 Å, 2 Na at 2.74–3.00 Å
S ×4; neighbours 1 Si at 2.12 Å, 1 In at 2.47 Å, 1 Na at 2.84 Å
Volume 267.6 Å³ per formula unit, formation energy -1095 kJ/mol

### Na3InSb2
Space group P2_1/c (No. 14), 48 atoms in the conventional cell
Cell: a = 10.254 Å, b = 7.889 Å, c = 16.521 Å, β = 92.69 °
Na ×4; neighbours 4 Sb at 3.03–3.12 Å, 2 In at 3.50–3.64 Å, 6 Na at 3.52–3.81 Å
Na ×4; neighbours 4 Sb at 3.18–3.38 Å, 3 In at 3.43–3.75 Å, 6 Na at 3.51–4.14 Å
Na ×4; neighbours 5 Sb at 3.30–3.68 Å, 3 In at 3.49–3.82 Å, 5 Na at 3.55–3.88 Å
Na ×4; neighbours 4 Sb at 3.03–3.11 Å, 7 Na at 3.39–3.70 Å, 1 In at 3.57 Å
Na ×4; neighbours 5 Sb at 3.17–3.51 Å, 5 Na at 3.52–4.04 Å, 2 In at 3.60–3.64 Å
Na ×4; neighbours 5 Sb at 3.12–3.51 Å, 6 Na at 3.39–4.14 Å, 3 In at 3.62–3.73 Å
In ×4; neighbours 4 Sb at 2.85–2.94 Å, 8 Na at 3.43–3.75 Å
In ×4; neighbours 4 Sb at 2.85–2.90 Å, 6 Na at 3.49–3.82 Å
Sb ×4; neighbours 2 In at 2.89–2.90 Å, 7 Na at 3.08–3.46 Å
Sb ×4; neighbours 2 In at 2.85–2.87 Å, 7 Na at 3.12–3.68 Å
Sb ×4; neighbours 2 In at 2.87–2.94 Å, 7 Na at 3.03–3.49 Å
Sb ×4; neighbours 2 In at 2.85–2.90 Å, 6 Na at 3.03–3.51 Å
Volume 166.9 Å³ per formula unit, formation energy -275 kJ/mol